Crystal structures (calculated, machine-learned potential, ±0.05 eV/atom)

DyTiSi
Space group P4/nmm (No. 129), 6 atoms in the conventional cell, origin choice 2
Cell: a = 4.006 Å, c = 7.546 Å
Dy ×2 at 0.7500 0.7500 0.3468
Ti ×2 at 0.7500 0.2500 0.0000
Si ×2 at 0.7500 0.7500 0.7621
Volume 60.6 Å³ per formula unit, formation energy -0.696 eV/atom
Same arrangement of atoms: TmTiGe, PrTiGe

MoNi3
Space group R-3m (No. 166), 12 atoms in the conventional cell
Cell: a = 2.596 Å, c = 24.848 Å
Ni ×6 at 0.3333 0.6667 0.9133
Ni ×3 at 0.6667 0.3333 0.8333
Mo ×3 at 0.3333 0.6667 0.6667
Volume 48.3 Å³ per formula unit, formation energy 0.136 eV/atom
Same arrangement of atoms: Ag3Cd, MnPd3, MnAu3, Tc3Pd

Tb2Pt7In16
Space group Cmmm (No. 65), 50 atoms in the conventional cell
Cell: a = 12.028 Å, b = 19.887 Å, c = 4.374 Å
Tb ×4 at 0.8284 0.0000 0.0000
In ×8 at 0.3651 0.2234 0.5000
In ×4 at 0.3684 0.0000 0.5000
In ×8 at 0.3705 0.1133 0.0000
In ×8 at 0.6248 0.6630 0.0000
In ×4 at 0.5000 0.5733 0.5000
Pt ×8 at 0.7753 0.8905 0.5000
Pt ×4 at 0.5000 0.2246 0.0000
Pt ×2 at 0.5000 0.0000 0.0000
Volume 523.1 Å³ per formula unit, formation energy -0.625 eV/atom

Crystal structure (±0.7 kcal/mol per atom)

Hg3GaAsSCl4
Space group P6_3mc (No. 186), 20 atoms in the conventional cell
Cell: a = 7.180 Å, c = 11.927 Å
Ga ×2 at 0.0000 0.0000 0.2632; neighbours 4 Cl at 2.17–2.21 Å
Hg ×6 at 0.5017 0.0035 0.4633; neighbours 1 S at 2.41 Å, 1 As at 2.46 Å
As ×2 at 0.6667 0.3333 0.5778; neighbours 3 Hg at 2.46 Å
S ×2 at 0.3333 0.6667 0.3636; neighbours 3 Hg at 2.41 Å
Cl ×6 at 0.3348 0.1674 0.2115; neighbours 1 Ga at 2.17 Å
Cl ×2 at 0.0000 0.0000 0.4483; neighbours 1 Ga at 2.21 Å
Volume 266.3 Å³ per formula unit, formation energy -187 kcal/mol